# Relaxed crystal structures (calculated, ±0.03 eV/atom)

Li7CoMn4O12
Space group P1 (No. 1), 24 atoms in the conventional cell
Cell: a = 4.946 Å, b = 5.011 Å, c = 8.659 Å, α = 105.93 °, β = 90.72 °, γ = 100.04 °
Li ×1 at 0.5016 0.9931 0.1668
Li ×1 at 0.7438 0.5033 0.0886
Li ×1 at 0.2705 0.4928 0.2485
Li ×1 at 0.2582 0.5067 0.9216
Li ×1 at 0.7541 0.4853 0.4010
Li ×1 at 0.2491 0.4948 0.5775
Li ×1 at 0.7380 0.5103 0.7534
Mn ×1 at 0.4957 0.0083 0.8398
Mn ×1 at 0.4970 0.9999 0.4947
Mn ×1 at 0.9988 0.0011 0.0048
Mn ×1 at 0.9981 0.9910 0.3267
Co ×1 at 0.9987 0.0049 0.6675
O ×1 at 0.1083 0.7766 0.1282
O ×1 at 0.8983 0.2193 0.2012
O ×1 at 0.6398 0.7805 0.9528
O ×1 at 0.3594 0.2240 0.3786
O ×1 at 0.6534 0.7548 0.2929
O ×1 at 0.3597 0.2255 0.0289
O ×1 at 0.1335 0.7710 0.4501
O ×1 at 0.8569 0.2288 0.8859
O ×1 at 0.6016 0.7843 0.6376
O ×1 at 0.3837 0.2405 0.7212
O ×1 at 0.1349 0.7773 0.8120
O ×1 at 0.8671 0.2260 0.5196
Volume 202.8 Å³ per formula unit, formation energy -2.114 eV/atom

Li7Co3Mn2O12
Space group C2/m (No. 12), 48 atoms in the conventional cell
Cell: a = 12.297 Å, b = 2.814 Å, c = 11.470 Å, β = 104.09 °
Li ×2 at 0.0000 0.0000 0.5000
Li ×4 at 0.1655 0.5000 0.9192
Li ×4 at 0.0019 0.0000 0.2536
Li ×4 at 0.1570 0.5000 0.4153
Mn ×4 at 0.1617 0.5000 0.6643
Co ×2 at 0.0000 0.0000 0.0000
Co ×4 at 0.1652 0.5000 0.1656
O ×4 at 0.6741 0.5000 0.7846
O ×4 at 0.0061 0.5000 0.1139
O ×4 at 0.8396 0.0000 0.9494
O ×4 at 0.6711 0.5000 0.2798
O ×4 at 0.8297 0.0000 0.4433
O ×4 at 0.0127 0.5000 0.6316
Volume 192.5 Å³ per formula unit, formation energy -1.964 eV/atom

Li5Co2MnO8
Space group P2/m (No. 10), 16 atoms in the conventional cell
Cell: a = 4.890 Å, b = 2.795 Å, c = 9.539 Å, β = 100.64 °
Li ×2 at 0.2201 0.0000 0.2319
Li ×2 at 0.2614 0.5000 0.7571
Li ×1 at 0.0000 0.5000 0.0000
Mn ×1 at 0.5000 0.0000 0.0000
Co ×1 at 0.5000 0.5000 0.5000
Co ×1 at 0.0000 0.0000 0.5000
O ×2 at 0.1575 0.0000 0.8807
O ×2 at 0.1294 0.5000 0.3931
O ×2 at 0.6292 0.0000 0.3949
O ×2 at 0.6191 0.5000 0.8869
Volume 128.1 Å³ per formula unit, formation energy -1.864 eV/atom


# Relaxed crystal structure

### Li9Co5Mn2O16
Space group P-1 (No. 2), 32 atoms in the conventional cell
Cell: a = 4.946 Å, b = 7.401 Å, c = 7.443 Å, α = 98.19 °, β = 102.42 °, γ = 102.26 °
Li ×1 at 0.5000 0.0000 0.5000; neighbours 6 O at 1.99–2.09 Å
Li ×2 at 0.5028 0.1257 0.8869; neighbours 6 O at 2.04–2.16 Å
Li ×2 at 0.4882 0.2465 0.2364; neighbours 6 O at 1.97–2.19 Å
Li ×2 at 0.5051 0.3767 0.6314; neighbours 6 O at 2.06–2.12 Å
Li ×1 at 0.5000 0.5000 0.0000; neighbours 6 O at 1.98–2.11 Å
Li ×1 at 0.0000 0.0000 0.0000; neighbours 6 O at 2.02 Å
Mn ×2 at 0.9974 0.1238 0.3670; neighbours 6 O at 1.84–1.98 Å
Co ×2 at 0.0026 0.2496 0.7526; neighbours 6 O at 1.89–1.94 Å
Co ×2 at 0.0003 0.3742 0.1236; neighbours 6 O at 1.89–1.94 Å
Co ×1 at 0.0000 0.5000 0.5000; neighbours 6 O at 1.91 Å
O ×2 at 0.7778 0.8815 0.3799; neighbours 2 Mn at 1.92–1.98 Å, 1 Co at 1.93 Å, 3 Li at 2.07–2.15 Å
O ×2 at 0.7726 0.0013 0.7401; neighbours 1 Mn at 1.85 Å, 1 Co at 1.92 Å, 4 Li at 1.99–2.16 Å
O ×2 at 0.7696 0.1354 0.1402; neighbours 1 Mn at 1.84 Å, 1 Co at 1.93 Å, 4 Li at 1.97–2.06 Å
O ×2 at 0.7808 0.2556 0.5052; neighbours 2 Co at 1.91–1.94 Å, 1 Mn at 1.95 Å, 3 Li at 2.09–2.19 Å
O ×2 at 0.7855 0.3791 0.8803; neighbours 3 Co at 1.90–1.91 Å, 3 Li at 2.06–2.11 Å
O ×2 at 0.7825 0.5068 0.2576; neighbours 3 Co at 1.91–1.94 Å, 3 Li at 2.07–2.12 Å
O ×2 at 0.7796 0.6312 0.6288; neighbours 1 Mn at 1.90 Å, 2 Co at 1.92–1.94 Å, 3 Li at 2.08–2.12 Å
O ×2 at 0.7709 0.7411 0.0059; neighbours 2 Co at 1.89 Å, 4 Li at 1.98–2.06 Å
Volume 254.9 Å³ per formula unit, formation energy -1.910 eV/atom